Relaxed crystal structures (computed, machine-learned potential, ±3 kJ/mol per atom)

### Na4Y2Hf2Si3S3O24
Space group P1 (No. 1), 114 atoms in the conventional cell
Cell: a = 8.971 Å, b = 9.015 Å, c = 23.530 Å, α = 89.87 °, β = 89.59 °, γ = 60.17 °
Na: neighbours 5 to 8 O at 2.26–3.01 Å
Y: neighbours 6 O at 2.08–2.43 Å
Hf: neighbours 6 O at 1.91–2.35 Å
Si: neighbours 4 O at 1.58–1.69 Å
S: neighbours 4 O at 1.44–1.49 Å
O: neighbours 0 to 1 Si at 1.58–1.69 Å, 0 to 1 Y at 2.08–2.43 Å, 0 to 3 Na at 2.26–3.01 Å, 0 to 1 S at 1.44–1.49 Å, 0 to 1 Hf at 1.91–2.35 Å
Volume 550.3 Å³ per formula unit, formation energy -10131 kJ/mol

---

### Na10Zn4Hf4Si5S7O48
Space group P1 (No. 1), 234 atoms in the conventional cell
Cell: a = 8.958 Å, b = 15.323 Å, c = 22.042 Å, α = 88.10 °, β = 89.98 °, γ = 89.98 °
Na: neighbours 4 to 9 O at 2.22–3.04 Å
Hf: neighbours 6 O at 1.90–2.29 Å
Zn: neighbours 4 to 5 O at 1.89–2.32 Å
Si: neighbours 4 O at 1.58–1.69 Å
S: neighbours 4 O at 1.43–1.52 Å
O: neighbours 0 to 1 Si at 1.58–1.69 Å, 0 to 1 Zn at 1.89–2.32 Å, 0 to 3 Na at 2.22–3.04 Å, 0 to 1 S at 1.43–1.52 Å, 0 to 1 Hf at 1.90–2.29 Å
Volume 1008.1 Å³ per formula unit, formation energy -17957 kJ/mol

---

### Na6Zn2Hf2Si3S3O24
Space group P1 (No. 1), 120 atoms in the conventional cell
Cell: a = 8.970 Å, b = 8.993 Å, c = 21.840 Å, α = 89.45 °, β = 89.83 °, γ = 60.48 °
Na: neighbours 6 to 9 O at 2.24–3.04 Å
Hf: neighbours 6 O at 1.93–2.42 Å
Zn: neighbours 4 to 5 O at 1.86–2.29 Å
Si: neighbours 4 O at 1.58–1.70 Å
S: neighbours 4 O at 1.43–1.52 Å
O: neighbours 0 to 1 Si at 1.58–1.70 Å, 0 to 1 Zn at 1.86–2.29 Å, 0 to 3 Na at 2.24–3.04 Å, 0 to 1 S at 1.43–1.52 Å, 0 to 1 Hf at 1.93–2.42 Å
Volume 511.0 Å³ per formula unit, formation energy -9429 kJ/mol

---

### Na10Zn3Hf5Si6S6O48
Space group P1 (No. 1), 234 atoms in the conventional cell
Cell: a = 8.911 Å, b = 15.463 Å, c = 22.161 Å, α = 89.52 °, β = 89.64 °, γ = 89.93 °
Na: neighbours 5 to 8 O at 2.20–3.05 Å
Hf: neighbours 6 to 7 O at 1.93–2.49 Å
Zn: neighbours 4 to 6 O at 1.86–2.35 Å
Si: neighbours 4 O at 1.58–1.68 Å
S: neighbours 4 O at 1.43–1.51 Å
O: neighbours 0 to 1 Si at 1.58–1.68 Å, 0 to 1 Hf at 1.93–2.49 Å, 0 to 3 Na at 2.20–3.05 Å, 0 to 1 S at 1.43–1.51 Å, 0 to 1 Zn at 1.86–2.35 Å
Volume 1017.8 Å³ per formula unit, formation energy -19067 kJ/mol

---

### Na6Zn3HfSi2S4O24
Space group P1 (No. 1), 120 atoms in the conventional cell
Cell: a = 8.741 Å, b = 8.869 Å, c = 22.037 Å, α = 89.16 °, β = 86.52 °, γ = 62.32 °
Na: neighbours 6 to 9 O at 2.19–3.05 Å
Hf: neighbours 6 to 7 O at 1.96–2.39 Å
Zn: neighbours 4 to 6 O at 1.87–2.33 Å
Si: neighbours 4 O at 1.60–1.66 Å
S: neighbours 4 O at 1.44–1.52 Å
O: neighbours 0 to 1 S at 1.44–1.52 Å, 0 to 1 Zn at 1.87–2.33 Å, 0 to 4 Na at 2.19–3.05 Å, 0 to 1 Hf at 1.96–2.39 Å, 0 to 1 Si at 1.60–1.66 Å
Volume 503.3 Å³ per formula unit, formation energy -8540 kJ/mol

---

### Na2Zn4Hf4SiS11O48
Space group P1 (No. 1), 210 atoms in the conventional cell
Cell: a = 8.697 Å, b = 15.038 Å, c = 22.144 Å, α = 90.09 °, β = 90.38 °, γ = 90.04 °
Na: neighbours 5 to 6 O at 2.20–2.97 Å
Hf: neighbours 6 O at 1.87–2.19 Å
Zn: neighbours 6 O at 1.89–2.25 Å
Si: neighbours 4 O at 1.57–1.66 Å
S: neighbours 4 O at 1.43–1.53 Å
O: neighbours 0 to 1 S at 1.43–1.53 Å, 0 to 1 Zn at 1.89–2.25 Å, 0 to 1 Hf at 1.87–2.19 Å, 0 to 1 Si at 1.57–1.66 Å, 0 to 1 Na at 2.20–2.97 Å
Volume 965.4 Å³ per formula unit, formation energy -14232 kJ/mol

---

### Na4ZnHfSi2SO12
Space group Cc (No. 9), 84 atoms in the conventional cell
Cell: a = 15.379 Å, b = 9.047 Å, c = 8.948 Å, β = 124.13 °
Na ×4 at 0.0435 0.8859 0.7555
Na ×4 at 0.6640 0.9360 0.1015
Na ×4 at 0.8005 0.4357 0.3785
Na ×4 at 0.7493 0.7509 0.5157
Hf ×4 at 0.8925 0.7391 0.3467
Zn ×4 at 0.5997 0.7474 0.6458
Si ×4 at 0.0040 0.5491 0.7457
Si ×4 at 0.6485 0.6009 0.0359
S ×4 at 0.8533 0.0898 0.4695
O ×4 at 0.5727 0.9480 0.7035
O ×4 at 0.4651 0.6122 0.5582
O ×4 at 0.6644 0.6435 0.8803
O ×4 at 0.9253 0.5589 0.2694
O ×4 at 0.0326 0.8378 0.4815
O ×4 at 0.8246 0.8762 0.0994
O ×4 at 0.5790 0.8454 0.4157
O ×4 at 0.6593 0.5753 0.5672
O ×4 at 0.7923 0.8221 0.8055
O ×4 at 0.9175 0.6538 0.5737
O ×4 at 0.8277 0.9310 0.4226
O ×4 at 0.7342 0.6855 0.2282
Volume 257.6 Å³ per formula unit, formation energy -5187 kJ/mol

---

### Na4Zn3HfSiS5O24
Space group P1 (No. 1), 114 atoms in the conventional cell
Cell: a = 8.712 Å, b = 8.764 Å, c = 22.117 Å, α = 88.02 °, β = 89.78 °, γ = 60.38 °
Na: neighbours 6 to 9 O at 2.26–3.04 Å
Hf: neighbours 6 O at 1.90–2.23 Å
Zn: neighbours 4 to 6 O at 1.84–2.32 Å
Si: neighbours 4 O at 1.58–1.68 Å
S: neighbours 4 O at 1.43–1.51 Å
O: neighbours 0 to 1 S at 1.43–1.51 Å, 0 to 1 Zn at 1.84–2.32 Å, 0 to 3 Na at 2.26–3.04 Å, 0 to 1 Si at 1.58–1.68 Å, 0 to 1 Hf at 1.90–2.23 Å
Volume 489.1 Å³ per formula unit, formation energy -7630 kJ/mol